# Crystal structures (computed, ±1.2 kcal/mol per atom)

MgCo2Mo2Te2O12
Space group P1 (No. 1), 19 atoms in the conventional cell
Cell: a = 5.027 Å, b = 5.200 Å, c = 9.931 Å, α = 89.92 °, β = 88.36 °, γ = 88.15 °
Mg ×1 at 0.0103 0.9909 0.9994
Co ×1 at 0.9857 0.0057 0.5151
Co ×1 at 0.4973 0.5008 0.4730
Te ×1 at 0.9851 0.5123 0.7117
Te ×1 at 0.5128 0.0012 0.2740
Mo ×1 at 0.0036 0.4991 0.2385
Mo ×1 at 0.5123 0.0374 0.7685
O ×1 at 0.2295 0.2023 0.6767
O ×1 at 0.2790 0.1761 0.3997
O ×1 at 0.7268 0.8166 0.6602
O ×1 at 0.7410 0.8022 0.3885
O ×1 at 0.7428 0.1576 0.8849
O ×1 at 0.7510 0.3128 0.6092
O ×1 at 0.1252 0.2421 0.1279
O ×1 at 0.8726 0.7262 0.1178
O ×1 at 0.1913 0.6760 0.5784
O ×1 at 0.7464 0.3028 0.3306
O ×1 at 0.2963 0.8575 0.8798
O ×1 at 0.2909 0.6802 0.3018
Volume 259.4 Å³ per formula unit, formation energy -701 kcal/mol

---

MgCo2Mo2Te2O12
Space group P1 (No. 1), 19 atoms in the conventional cell
Cell: a = 5.016 Å, b = 5.220 Å, c = 9.991 Å, α = 86.78 °, β = 88.39 °, γ = 89.35 °
Mg ×1 at 0.4998 0.4771 0.0045
Co ×1 at 0.9996 0.9932 0.4806
Co ×1 at 0.4919 0.5127 0.5250
Te ×1 at 0.0320 0.5048 0.2862
Te ×1 at 0.5058 0.9980 0.7189
Mo ×1 at 0.0149 0.5238 0.7731
Mo ×1 at 0.5471 0.9673 0.2394
O ×1 at 0.7961 0.1891 0.3089
O ×1 at 0.7061 0.1817 0.5851
O ×1 at 0.2640 0.8087 0.3437
O ×1 at 0.2632 0.8111 0.6185
O ×1 at 0.3798 0.2143 0.1348
O ×1 at 0.2205 0.3203 0.4194
O ×1 at 0.7735 0.3524 0.8812
O ×1 at 0.2240 0.6504 0.8951
O ×1 at 0.7741 0.6895 0.3907
O ×1 at 0.2539 0.3082 0.6855
O ×1 at 0.6270 0.7372 0.1202
O ×1 at 0.7518 0.6977 0.6678
Volume 261.1 Å³ per formula unit, formation energy -701 kcal/mol

---

Mg2CoMo3S8
Space group R3m (No. 160), 42 atoms in the conventional cell
Cell: a = 6.897 Å, c = 18.256 Å
Mg ×3 at 0.3333 0.6667 0.7739
Mg ×3 at 0.0000 0.0000 0.8608
Co ×3 at 0.6667 0.3333 0.8474
Mo ×9 at 0.0580 0.5290 0.9990
S ×3 at 0.3333 0.6667 0.9077
S ×9 at 0.3581 0.1790 0.9241
S ×9 at 0.5259 0.4741 0.7596
S ×3 at 0.0000 0.0000 0.7287
Volume 250.7 Å³ per formula unit, formation energy -290 kcal/mol
Same arrangement of atoms: Mg2AlMo3S8, Mg2GaMo3S8, Mg2NiMo3S8, Mg2CrW3S8

---

MgCo2N2
Space group P-4m2 (No. 115), 5 atoms in the conventional cell
Cell: a = 3.476 Å, c = 4.997 Å
Mg ×1 at 0.0000 0.0000 0.0000
Co ×2 at 0.5000 0.5000 0.7405
N ×2 at 0.5000 0.0000 0.2607
Volume 60.4 Å³ per formula unit, formation energy 24 kcal/mol

---

Mg2CoN2
Space group C2/m (No. 12), 20 atoms in the conventional cell
Cell: a = 10.198 Å, b = 4.195 Å, c = 6.416 Å, β = 119.73 °
Mg ×4 at 0.3274 0.0000 0.9314
Mg ×4 at 0.4658 0.5000 0.7602
Co ×4 at 0.1344 0.5000 0.6138
N ×4 at 0.3187 0.5000 0.8985
N ×4 at 0.5252 0.0000 0.2876
Volume 59.6 Å³ per formula unit, formation energy -54 kcal/mol

---

MgCo5N4
Space group P2_1/m (No. 11), 20 atoms in the conventional cell
Cell: a = 4.589 Å, b = 5.945 Å, c = 7.316 Å, β = 97.85 °
Mg ×2 at 0.7195 0.2500 0.7706
Co ×4 at 0.2670 0.5195 0.9011
Co ×4 at 0.2554 0.4854 0.5366
Co ×2 at 0.7401 0.7500 0.7750
N ×4 at 0.9847 0.9879 0.7032
N ×2 at 0.5429 0.7500 0.9939
N ×2 at 0.4867 0.7500 0.5268
Volume 98.8 Å³ per formula unit, formation energy 24 kcal/mol